Re chlorides (calculated, ±0.03 eV per atom of the compound)

compound: ReCl3, ReCl4, ReCl5, ReCl6
Cl per Re: 3.00, 4.00, 5.00, 6.00
formation energy per Re (eV): -3.03, -3.54, -3.90, -3.95
formation energy per Cl (eV): -1.01, -0.88, -0.78, -0.66

2 ReCl5 + Cl2 -> 2 ReCl6: -0.10 ± 0.3 eV, or -0.05 per Cl

* * *

Rh tellurides (±3 kJ/mol per atom of the compound)

| compound | Te per Rh | formation energy per Rh (kJ/mol) | formation energy per Te (kJ/mol) |
| --- | --- | --- | --- |
| Rh3Te2 | 0.67 | -47 | -71 |
| RhTe | 1.00 | -67 | -67 |
| Rh3Te4 | 1.33 | -96 | -72 |
| RhTe2 | 2.00 | -136 | -68 |
| Rh3Te8 | 2.67 | -150 | -56 |

Rh3Te2 + Te → 3 RhTe: -61 ± 20 kJ/mol, or -61 per Te
3 RhTe2 + 2 Te -> Rh3Te8: -41 ± 40 kJ/mol, or -21 per Te

* * *

Rh oxides (±0.7 kcal/mol per atom of the compound)

| compound | O per Rh | formation energy per Rh (kcal/mol) | formation energy per O (kcal/mol) |
| --- | --- | --- | --- |
| Rh2O3 | 1.50 | -49 | -33 |
| RhO2 | 2.00 | -58 | -29 |

2 Rh2O3 + O2 → 4 RhO2: -35 ± 5 kcal/mol, or -17 per O

* * *

Rh fluorides (±3 kJ/mol per atom of the compound)

| compound | F per Rh | formation energy per Rh (kJ/mol) | formation energy per F (kJ/mol) |
| --- | --- | --- | --- |
| RhF3 | 3.00 | -634 | -211 |
| RhF5 | 5.00 | -692 | -138 |
| RhF6 | 6.00 | -691 | -115 |